Polymorphs of Mn3P4O16 (computed, machine-learned potential, ±7 meV/atom)

a) P2_1, 275.4 Å³ per formula unit, relative energy 0 meV/atom; a = 5.049 Å, b = 13.490 Å, c = 8.090 Å, β = 91.3 °
   Mn: 5 to 6 O at 1.79–2.04 Å
   P: 4 O at 1.50–1.59 Å
   O: 1 P at 1.50–1.59 Å, 1 to 2 Mn at 1.79–2.04 Å
b) P-1, 311.8 Å³ per formula unit, relative energy 60 meV/atom; a = 6.191 Å, b = 9.846 Å, c = 10.645 Å, α = 89.0 °, β = 89.0 °, γ = 74.0 °
   Mn: 6 O at 1.78–2.14 Å
   P: 4 O at 1.46–1.59 Å
   O: 1 P at 1.46–1.59 Å, 0 to 2 Mn at 1.78–2.14 Å
c) P2_1, 263.8 Å³ per formula unit, relative energy 85 meV/atom; a = 7.341 Å, b = 7.259 Å, c = 9.915 Å, β = 93.3 °
   Mn: 5 to 6 O at 1.78–2.28 Å
   P: 4 O at 1.44–1.65 Å
   O: 1 P at 1.44–1.65 Å, 0 to 2 Mn at 1.78–2.28 Å
d) P1, 263.4 Å³ per formula unit, relative energy 66 meV/atom; a = 7.295 Å, b = 8.605 Å, c = 12.605 Å, α = 86.9 °, β = 89.3 °, γ = 89.7 °
   Mn: 5 to 6 O at 1.78–2.16 Å
   P: 4 O at 1.44–1.65 Å
   O: 1 P at 1.44–1.65 Å, 0 to 2 Mn at 1.78–2.16 Å

* * *

Polymorphs of Mn3ReO6 (±1.5 kcal/mol)

1) P2_1, 108.5 Å³ per formula unit, relative energy 0.0 kcal/mol
   Mn: 6 to 7 O at 2.06–2.69 Å
   Re: 6 O at 1.87–1.97 Å
   O: 1 Re at 1.87–1.97 Å, 3 to 4 Mn at 2.06–2.69 Å

2) P2_1/c, 108.5 Å³ per formula unit, relative energy 0.0 kcal/mol
   Mn: 6 O at 2.06–2.63 Å
   Re: 6 O at 1.87–1.96 Å
   O: 1 Re at 1.87–1.96 Å, 3 Mn at 2.06–2.63 Å